Relaxed crystal structures (calculated, from a machine-learned potential, ±0.03 eV/atom)

### La3AsBr3
Space group I4_132 (No. 214), 56 atoms in the conventional cell
Cell: a = 12.048 Å
La ×24 at 0.6250 0.6160 0.8660; neighbours 2 As at 2.91 Å, 4 Br at 3.12 Å
As ×8 at 0.6250 0.6250 0.6250; neighbours 6 La at 2.91 Å
Br ×24 at 0.6250 0.1171 0.1329; neighbours 4 La at 3.12 Å
Volume 218.6 Å³ per formula unit, formation energy -1.885 eV/atom
Same arrangement of atoms: Y3BCl3, Gd3BBr3, Y3BBr3, Tb3BCl3

### NaAs4BrO6
Space group Pnma (No. 62), 48 atoms in the conventional cell
Cell: a = 18.756 Å, b = 5.215 Å, c = 7.985 Å
Na ×4 at 0.0569 0.7500 0.8994; neighbours 8 O at 2.47–2.73 Å, 1 Br at 3.07 Å
As ×4 at 0.6793 0.7500 0.9121; neighbours 3 O at 1.78–1.81 Å
As ×4 at 0.1147 0.2500 0.1625; neighbours 3 O at 1.78–1.81 Å
As ×4 at 0.8335 0.7500 0.2133; neighbours 3 O at 1.81 Å
As ×4 at 0.9532 0.2500 0.6550; neighbours 3 O at 1.77–1.79 Å
Br ×4 at 0.7157 0.7500 0.5078; neighbours 1 Na at 3.07 Å
O ×8 at 0.9520 0.9983 0.8081; neighbours 2 As at 1.79–1.81 Å, 2 Na at 2.47–2.68 Å
O ×8 at 0.1222 0.5014 0.6713; neighbours 2 As at 1.81 Å, 1 Na at 2.55 Å
O ×4 at 0.6397 0.7500 0.1151; neighbours 2 As at 1.77 Å
O ×4 at 0.9039 0.7500 0.0566; neighbours 2 As at 1.78–1.82 Å, 2 Na at 2.73 Å
Volume 195.2 Å³ per formula unit, formation energy -1.460 eV/atom

### Rb3AsBr6
Space group Fm-3m (No. 225), 40 atoms in the conventional cell
Cell: a = 11.470 Å
Rb ×8 at 0.2500 0.2500 0.7500; neighbours 12 Br at 4.06 Å
Rb ×4 at 0.5000 0.5000 0.5000; neighbours 6 Br at 3.13 Å
As ×4 at 0.0000 0.5000 0.5000; neighbours 6 Br at 2.61 Å
Br ×24 at 0.2275 0.0000 0.0000; neighbours 1 As at 2.61 Å, 5 Rb at 3.13–4.06 Å
Volume 377.3 Å³ per formula unit, formation energy -1.311 eV/atom
Same arrangement of atoms: Rb3RhF6, Rb3SmCl6, Cs3ErCl6, K3TlBr6

### AsSeBr
Space group F-43m (No. 216), 12 atoms in the conventional cell
Cell: a = 6.730 Å
As ×4 at 0.2500 0.7500 0.2500
Se ×4 at 0.5000 0.5000 0.5000
Br ×4 at 0.2500 0.7500 0.7500
Volume 76.2 Å³ per formula unit, formation energy 0.663 eV/atom